Crystal structures (calculated, machine-learned potential, ±0.03 eV/atom)

### Bi4Ti3O12
Space group P1 (No. 1), 19 atoms in the conventional cell
Cell: a = 3.826 Å, b = 3.911 Å, c = 16.541 Å, α = 83.22 °, β = 83.85 °, γ = 89.74 °
Ti ×1 at 0.6391 0.6210 0.7409; neighbours 6 O at 1.72–2.35 Å
Ti ×1 at 0.3801 0.3944 0.2556; neighbours 6 O at 1.80–2.21 Å
Ti ×1 at 0.5093 0.5048 0.0013; neighbours 6 O at 1.76–2.15 Å
Bi ×1 at 0.1529 0.1207 0.8631; neighbours 9 O at 2.16–2.85 Å
Bi ×1 at 0.7183 0.8932 0.4160; neighbours 6 O at 2.17–2.88 Å
Bi ×1 at 0.1857 0.2895 0.5695; neighbours 6 O at 2.17–2.83 Å
Bi ×1 at 0.9472 0.0345 0.1315; neighbours 7 O at 2.18–2.90 Å
O ×1 at 0.5314 0.5019 0.8839; neighbours 2 Ti at 1.94–2.35 Å, 3 Bi at 2.16–2.82 Å
O ×1 at 0.4418 0.3603 0.1225; neighbours 2 Ti at 2.01–2.21 Å, 2 Bi at 2.27–2.32 Å
O ×1 at 0.3867 0.8576 0.2409; neighbours 2 Ti at 1.80–2.14 Å, 2 Bi at 2.63–2.69 Å
O ×1 at 0.7345 0.2874 0.4972; neighbours 4 Bi at 2.17–2.59 Å
O ×1 at 0.5978 0.0898 0.7669; neighbours 2 Ti at 1.93–2.07 Å, 2 Bi at 2.22–2.80 Å
O ×1 at 0.2379 0.7929 0.4984; neighbours 4 Bi at 2.17–2.53 Å
O ×1 at 0.8915 0.3437 0.2333; neighbours 2 Ti at 1.96 Å, 1 Bi at 2.18 Å
O ×1 at 0.9945 0.4234 0.0114; neighbours 2 Ti at 1.90–1.98 Å, 2 Bi at 2.35–2.85 Å
O ×1 at 0.3472 0.2988 0.3658; neighbours 1 Ti at 1.81 Å, 2 Bi at 2.27–2.88 Å
O ×1 at 0.6959 0.6637 0.6354; neighbours 1 Ti at 1.72 Å, 2 Bi at 2.60–2.83 Å
O ×1 at 0.1159 0.5668 0.7672; neighbours 2 Ti at 1.93–2.01 Å, 2 Bi at 2.23–2.84 Å
O ×1 at 0.4923 0.9556 0.9992; neighbours 2 Ti at 1.76–2.15 Å, 2 Bi at 2.73–2.90 Å
Volume 244.4 Å³ per formula unit, formation energy -2.203 eV/atom

### RbLi2CdC2O6F
Space group P6_3/m (No. 176), 26 atoms in the conventional cell
Cell: a = 4.886 Å, c = 15.280 Å
Rb ×2 at 0.0000 0.0000 0.2500; neighbours 3 F at 2.82 Å, 6 O at 3.04 Å
Li ×4 at 0.6667 0.3333 0.1315; neighbours 1 F at 1.81 Å, 3 O at 1.93 Å
Cd ×2 at 0.0000 0.0000 0.0000; neighbours 6 O at 2.29 Å
C ×4 at 0.3333 0.6667 0.0898; neighbours 3 O at 1.28 Å
O ×12 at 0.5969 0.9289 0.0905; neighbours 1 C at 1.28 Å, 1 Li at 1.93 Å, 1 Cd at 2.29 Å, 1 Rb at 3.04 Å
F ×2 at 0.6667 0.3333 0.2500; neighbours 2 Li at 1.81 Å, 3 Rb at 2.82 Å
Volume 157.9 Å³ per formula unit, formation energy -2.066 eV/atom